# Relaxed crystal structures (calculated, ±0.05 eV per atom)

### LuTc2
Space group P6_3/mmc (No. 194), 12 atoms in the conventional cell
Cell: a = 5.294 Å, c = 8.726 Å
Lu ×4 at 0.3333 0.6667 0.4377
Tc ×2 at 0.0000 0.0000 0.5000
Tc ×6 at 0.8284 0.1716 0.2500
Volume 52.9 Å³ per formula unit, formation energy -0.79 eV per formula unit

---

### MgNi3
Space group Pm-3m (No. 221), 4 atoms in the conventional cell
Cell: a = 3.627 Å
Mg ×1 at 0.5000 0.5000 0.5000
Ni ×3 at 0.0000 0.0000 0.5000
Volume 47.7 Å³ per formula unit, formation energy -0.20 eV per formula unit

---

### ErCu2Si2
Space group I4/mmm (No. 139), 10 atoms in the conventional cell
Cell: a = 3.924 Å, c = 9.935 Å
Er ×2 at 0.0000 0.0000 0.0000
Cu ×4 at 0.5000 0.0000 0.7500
Si ×4 at 0.0000 0.0000 0.6166
Volume 76.5 Å³ per formula unit, formation energy -2.99 eV per formula unit

---

### CuB5
Space group Pbca (No. 61), 96 atoms in the conventional cell
Cell: a = 5.608 Å, b = 13.309 Å, c = 11.942 Å
Cu ×8 at 0.3118 0.2620 0.7705
Cu ×8 at 0.3145 0.5814 0.8184
B ×8 at 0.0400 0.4227 0.9440
B ×8 at 0.3176 0.4818 0.9503
B ×8 at 0.9822 0.3773 0.0838
B ×8 at 0.0763 0.2952 0.9731
B ×8 at 0.3393 0.3546 0.9213
B ×8 at 0.2546 0.3761 0.1614
B ×8 at 0.0874 0.2637 0.1176
B ×8 at 0.3634 0.2882 0.0571
B ×8 at 0.4475 0.4195 0.0560
B ×8 at 0.1608 0.4815 0.0771
Volume 55.7 Å³ per formula unit, formation energy 2.81 eV per formula unit

---

### C2H6Si
Space group P-1 (No. 2), 234 atoms in the conventional cell
Cell: a = 9.833 Å, b = 15.616 Å, c = 16.915 Å, α = 75.92 °, β = 78.72 °, γ = 72.13 °
Si: neighbours 0 to 3 C at 1.87–1.90 Å, 1 to 4 Si at 2.33–2.37 Å
H: neighbours 1 C at 1.09 Å
C: neighbours 3 H at 1.09 Å, 1 Si at 1.87–1.90 Å
Volume 91.4 Å³ per formula unit, formation energy -1.71 eV per formula unit

---

### Li5Fe5V2O12
Space group P1 (No. 1), 24 atoms in the conventional cell
Cell: a = 5.006 Å, b = 5.070 Å, c = 9.733 Å, α = 84.91 °, β = 79.26 °, γ = 60.70 °
Li ×1 at 0.3297 0.8329 0.7429
Li ×1 at 0.1640 0.1624 0.2554
Li ×1 at 0.8344 0.8358 0.2569
Li ×1 at 0.6752 0.1616 0.7424
Li ×1 at 0.0839 0.8355 0.5010
V ×1 at 0.7533 0.4984 0.5001
V ×1 at 0.2496 0.5063 1.0000
Fe ×1 at 0.9168 0.1544 0.9999
Fe ×1 at 0.4905 0.5102 0.2569
Fe ×1 at 0.0024 0.5042 0.7444
Fe ×1 at 0.5793 0.8470 0.9995
Fe ×1 at 0.4225 0.1501 0.4995
O ×1 at 0.7746 0.1880 0.3784
O ×1 at 0.0438 0.1798 0.6236
O ×1 at 0.6277 0.4995 0.8781
O ×1 at 0.8689 0.5058 0.1197
O ×1 at 0.4665 0.8239 0.3778
O ×1 at 0.7115 0.8160 0.6204
O ×1 at 0.2855 0.1843 0.8790
O ×1 at 0.5272 0.1894 0.1253
O ×1 at 0.1285 0.4870 0.3803
O ×1 at 0.3851 0.4837 0.6200
O ×1 at 0.9725 0.8205 0.8723
O ×1 at 0.2066 0.8235 0.1262
Volume 211.7 Å³ per formula unit, formation energy -49.27 eV per formula unit

---

### Sc
Space group R-3m (No. 166), 9 atoms in the conventional cell
Cell: a = 3.302 Å, c = 23.557 Å
Sc ×3 at 0.3333 0.6667 0.1667
Sc ×6 at 0.3333 0.6667 0.3882
Volume 24.7 Å³ per formula unit, formation energy 0.02 eV per formula unit

---

### CuH9C4NO6
Space group P1 (No. 1), 84 atoms in the conventional cell
Cell: a = 5.511 Å, b = 8.162 Å, c = 19.967 Å, α = 86.94 °, β = 86.11 °, γ = 89.98 °
Cu: neighbours 4 O at 1.93–1.95 Å
H: neighbours 0 to 1 N at 1.01 Å, 0 to 1 C at 1.08 Å
C: neighbours 0 to 1 H at 1.08 Å, 2 O at 1.25–1.50 Å, 0 to 1 N at 1.34 Å
N: neighbours 2 H at 1.01 Å, 1 C at 1.34 Å
O: neighbours 1 to 2 C at 1.25–1.50 Å, 0 to 1 Cu at 1.93–1.95 Å
Volume 223.7 Å³ per formula unit, formation energy -10.11 eV per formula unit